Crystal structures (calculated, ±5 kJ/mol per atom)

Y10PdCd3
Space group P6_3/mmc (No. 194), 28 atoms in the conventional cell
Cell: a = 9.674 Å, c = 9.718 Å
Y ×12 at 0.7922 0.5844 0.4414; neighbours 1 Pd at 2.81 Å, 3 Cd at 3.38–3.55 Å, 10 Y at 3.53–3.72 Å
Y ×6 at 0.4566 0.9132 0.2500; neighbours 2 Cd at 3.18 Å, 1 Pd at 3.52 Å, 10 Y at 3.58–3.65 Å
Y ×2 at 0.0000 0.0000 0.5000; neighbours 6 Cd at 3.10 Å, 6 Y at 3.53 Å
Cd ×6 at 0.1146 0.2291 0.2500; neighbours 10 Y at 3.10–3.55 Å, 2 Cd at 3.32 Å
Pd ×2 at 0.6667 0.3333 0.2500; neighbours 9 Y at 2.81–3.52 Å
Volume 393.8 Å³ per formula unit, formation energy -440 kJ/mol

YPd2Cd
Space group Fm-3m (No. 225), 16 atoms in the conventional cell
Cell: a = 6.677 Å
Y ×4 at 0.5000 0.5000 0.0000; neighbours 8 Pd at 2.89 Å, 6 Cd at 3.34 Å, 12 Y at 4.72 Å
Cd ×4 at 0.5000 0.5000 0.5000; neighbours 8 Pd at 2.89 Å, 6 Y at 3.34 Å
Pd ×8 at 0.7500 0.7500 0.2500; neighbours 4 Cd at 2.89 Å, 4 Y at 2.89 Å, 6 Pd at 3.34 Å
Volume 74.4 Å³ per formula unit, formation energy -300 kJ/mol
Same arrangement of atoms: SrCrW2, HoPt2In, CeAg2Al, YbPd2Au